Lowest-energy products of mixtures of solids, 0 K (calculated)

SnS2 + 2 Pt -> PtS + SnPtS   -28 ± 4 kcal/mol
CeF3 + Zn: no products of lower energy found
2 EuCl3 + W -> 2 EuCl2 + WCl2   -9 ± 4 kcal/mol
TbN + Mn3N2: no products of lower energy found
2 CrCl3 + 3 Be -> 2 Cr + 3 BeCl2   -95 ± 5 kcal/mol
Dy2O3 + HgO: no products of lower energy found
16 Cr2S3 + 32 Ga -> 5 CrGa4 + 9 Cr3S4 + 12 GaS   -139 ± 30 kcal/mol
SmI3 + LaI3: no products of lower energy found
Dy2Te3 + Pu -> 2 DyTe + PuTe   -21 ± 5 kcal/mol
MgBr2 + W: no products of lower energy found

* * *

2 SnS + PtS → SnS2 + SnPtS
Formation energies (kcal/mol): SnS -24.5; PtS -18.9; SnS2 -35.6; SnPtS -44.3.
ΔE = 1×(-35.6) + 1×(-44.3) − 2×(-24.5) − 1×(-18.9) ≈ -12 ± 3 kcal/mol

4 GdBr3 + 3 Ho → 2 Gd2Br3 + 3 HoBr2
Formation energies (kcal/mol): GdBr3 -193.8; Ho 0.0; Gd2Br3 -197.8; HoBr2 -128.3.
ΔE = 2×(-197.8) + 3×(-128.3) − 4×(-193.8) − 3×(0.0) ≈ -5 ± 9 kcal/mol

CdO + HfO2: no products of lower energy found

* * *

Reaction energies between solids at 0 K

2 SnS2 + 3 SrS -> Sr3Sn2S7   -0.20 ± 0.3 eV
Ga2O3 + BeO -> BeGa2O4   0.18 ± 0.12 eV
2 KF + EuF3 -> K2EuF5   -0.29 ± 0.06 eV
2 CuO + CaO -> CaCu2O3   0.11 ± 0.1 eV
2 Tl2S + ZrS2 -> Tl4ZrS4   -0.65 ± 0.2 eV
3 K2Se + HgSe -> K6HgSe4   -0.90 ± 0.3 eV
5 SrF2 + 3 FeF3 -> Sr5Fe3F19   -0.10 ± 0.2 eV
CdSe + 2 Ho2Se3 -> CdHo4Se7   0.28 ± 0.4 eV
Tl2O + SO2 -> Tl2SO3   -1.42 ± 0.14 eV
FeS + 2 Y2S3 -> Y4FeS7   0.30 ± 0.3 eV

* * *

Lowest-energy products of mixtures of solids, 0 K

SnS2 + 2 Zn ⟶ Sn + 2 ZnS
Formation energies (kJ/mol): SnS2 -149; Zn 0; Sn 0; ZnS -202.
ΔE = 1×(0) + 2×(-202) − 1×(-149) − 2×(0) = -255 ± 16 kJ/mol

3 SnF2 + 2 Al ⟶ 3 Sn + 2 AlF3
Formation energies (kJ/mol): SnF2 -682.3; Al 0.0; Sn 0.0; AlF3 -1515.1.
ΔE = 3×(0.0) + 2×(-1515.1) − 3×(-682.3) − 2×(0.0) ≈ -983 ± 20 kJ/mol

AsBr3 + Cr ⟶ As + CrBr3
Formation energies (kJ/mol): AsBr3 -187; Cr 0; As 0; CrBr3 -388.
ΔE = 1×(0) + 1×(-388) − 1×(-187) − 1×(0) = -201 ± 10 kJ/mol

ReF7 + 7 Na ⟶ Re + 7 NaF
Formation energies (kJ/mol): ReF7 -1486.8; Na 0.0; Re 0.0; NaF -576.3.
ΔE = 1×(0.0) + 7×(-576.3) − 1×(-1486.8) − 7×(0.0) ≈ -2547 ± 30 kJ/mol

GeBr4 + AuBr3: no products of lower energy found

BeCl2 + SbCl5: no products of lower energy found

ReS2 + Sb2S3: no products of lower energy found

DyCl3 + Ti: no products of lower energy found

* * *

3 SnS2 + 4 Ho ⟶ 3 Sn + 2 Ho2S3   -19.30 ± 0.4 eV
TaI5 + TlI3: no products of lower energy found
Ho2Te3 + PuTe2: no products of lower energy found
Bi2Se3 + Sb2Se3: no products of lower energy found

* * *

Bond lengths by coordination number

bond  neighbours  average length, median (Å)  average length, middle 80% (Å)  crystals  example
Sn–S  2           2.79                        2.54–2.85                       7         Rh3Sn2S2
Sn–S  3           2.59                        2.50–3.39                       9         BaSn3S4
Sn–S  4           2.39                        2.37–2.42                       149       K6Zn4Sn5S17
Sn–S  5           2.49                        2.48–2.72                       31        Pb3Ho2Sn3S12
Sn–S  6           2.56                        2.53–2.71                       132       Pb3Y2Sn3S12
Sn–S  8           2.90                        2.88–3.06                       4         PbSnMo12S16

* * *

Lowest-energy products of mixtures of solids, 0 K

SnS + Sr -> Sn + SrS   -3.91 ± 0.1 eV
AlF3 + In: no products of lower energy found
3 PbI2 + 2 Er -> 3 Pb + 2 ErI3   -6.61 ± 0.2 eV
NdF3 + GeF4: no products of lower energy found
NiI2 + PmI3: no products of lower energy found
Er2Se3 + 2 Y -> Er + ErSe + 2 YSe   -1.34 ± 0.3 eV

* * *

Reaction energies between solids at 0 K

SnS2 + 2 Na2S ⟶ Na4SnS4   -29 ± 5 kcal/mol
Ga2S3 + CoS ⟶ CoGa2S4   -6 ± 4 kcal/mol
ZrF4 + YbF3 ⟶ YbZrF7   3 ± 1.5 kcal/mol
AuCl3 + RbCl ⟶ RbAuCl4   -16 ± 1 kcal/mol
2 RbI + CeI3 ⟶ Rb2CeI5   -6 ± 1.3 kcal/mol
B2O3 + PdO ⟶ PdB2O4   -5 ± 3 kcal/mol
Al2Se3 + 9 Ag2Se ⟶ 2 Ag9AlSe6   -10 ± 20 kcal/mol
Sb2Se3 + 3 Na2Se ⟶ 2 Na3SbSe3   -22 ± 10 kcal/mol
2 KF + YF3 ⟶ K2YF5   -11 ± 1.3 kcal/mol
6 RbCl + 5 PbCl2 ⟶ Rb6Pb5Cl16   -9 ± 5 kcal/mol

* * *

Lowest-energy products of mixtures of solids, 0 K

2 SnS + Hf = 2 Sn + HfS2
Formation energies (kcal/mol): SnS -24.5; Hf 0.0; Sn 0.0; HfS2 -123.1.
ΔE = 2×(0.0) + 1×(-123.1) − 2×(-24.5) − 1×(0.0) ≈ -74 ± 4 kcal/mol

FeI2 + PrI3: no products of lower energy found

* * *

2 SnS + 3 Co → Co3Sn2S2   -0.88 ± 0.2 eV
RhI3 + AcI3: no products of lower energy found